Relaxed crystal structures (calculated, ±0.03 eV per atom)

### PbCl2O4
Space group Ccce (No. 68), 28 atoms in the conventional cell
Cell: a = 5.985 Å, b = 12.320 Å, c = 5.955 Å
Pb ×4; neighbours 8 O at 2.62 Å
Cl ×8; neighbours 2 O at 1.57 Å
O ×16; neighbours 1 Cl at 1.57 Å, 2 Pb at 2.62 Å
Volume 109.8 Å³ per formula unit, formation energy -1.72 eV per formula unit

### Pb7Cl2O8
Space group P2_1 (No. 4), 34 atoms in the conventional cell
Cell: a = 5.793 Å, b = 19.564 Å, c = 6.874 Å, β = 113.93 °
Pb ×2; neighbours 4 O at 2.10–2.12 Å, 2 Cl at 2.47–3.36 Å
Pb ×2; neighbours 5 O at 2.38–2.73 Å, 3 Cl at 3.19–3.28 Å
Pb ×2; neighbours 4 O at 2.32–2.42 Å, 3 Cl at 3.31–3.53 Å
Pb ×2; neighbours 4 O at 2.23–2.50 Å
Pb ×2; neighbours 4 O at 2.19–2.53 Å, 1 Cl at 2.80 Å
Pb ×2; neighbours 4 O at 2.28–2.62 Å, 1 Cl at 3.12 Å
Pb ×2; neighbours 4 O at 2.04–2.08 Å
Cl ×2; neighbours 6 Pb at 2.80–3.43 Å
Cl ×2; neighbours 4 Pb at 2.47–3.53 Å
O ×2; neighbours 4 Pb at 2.10–2.49 Å
O ×2; neighbours 4 Pb at 2.12–2.62 Å
O ×2; neighbours 4 Pb at 2.12–2.46 Å
O ×2; neighbours 4 Pb at 2.10–2.50 Å
O ×2; neighbours 3 Pb at 2.04–2.37 Å
O ×2; neighbours 3 Pb at 2.08–2.38 Å
O ×2; neighbours 4 Pb at 2.06–2.73 Å
O ×2; neighbours 3 Pb at 2.04–2.48 Å
Volume 356.0 Å³ per formula unit, formation energy -16.73 eV per formula unit

### PbClO
Space group Cmc2_1 (No. 36), 24 atoms in the conventional cell
Cell: a = 3.606 Å, b = 15.119 Å, c = 9.312 Å
Pb ×4; neighbours 3 O at 2.29–2.32 Å, 4 Cl at 3.32–3.38 Å
Pb ×4; neighbours 3 O at 2.10–2.14 Å, 3 Cl at 2.46–2.70 Å
Cl ×4; neighbours 4 Pb at 2.70–3.38 Å
Cl ×4; neighbours 3 Pb at 2.46–3.32 Å
O ×4; neighbours 3 Pb at 2.10–2.29 Å
O ×4; neighbours 3 Pb at 2.14–2.32 Å
Volume 63.5 Å³ per formula unit, formation energy -2.69 eV per formula unit

### PbCl2O2
Space group P-1 (No. 2), 20 atoms in the conventional cell
Cell: a = 6.968 Å, b = 8.166 Å, c = 8.287 Å, α = 78.62 °, β = 89.73 °, γ = 70.66 °
Pb ×2; neighbours 5 O at 2.36–2.93 Å, 5 Cl at 3.07–3.53 Å
Pb ×2; neighbours 6 O at 2.28–2.97 Å, 3 Cl at 3.44–3.50 Å
Cl ×2; neighbours 1 O at 1.68 Å, 2 Pb at 3.07–3.50 Å
Cl ×2; neighbours 1 O at 1.70 Å, 2 Pb at 3.23–3.44 Å
Cl ×2; neighbours 1 O at 1.68 Å, 2 Pb at 3.49–3.53 Å
Cl ×2; neighbours 1 O at 1.69 Å, 2 Pb at 3.13–3.42 Å
O ×2; neighbours 1 Cl at 1.68 Å, 2 Pb at 2.28–2.59 Å
O ×2; neighbours 1 Cl at 1.70 Å, 3 Pb at 2.40–2.60 Å
O ×2; neighbours 1 Cl at 1.68 Å, 3 Pb at 2.36–2.97 Å
O ×2; neighbours 1 Cl at 1.69 Å, 3 Pb at 2.43–2.93 Å
Volume 108.8 Å³ per formula unit, formation energy -2.34 eV per formula unit

### PbCl2O7
Space group C2/c (No. 15), 40 atoms in the conventional cell
Cell: a = 11.906 Å, b = 7.483 Å, c = 8.446 Å, β = 130.34 °
Pb ×4; neighbours 11 O at 2.64–2.91 Å, 2 Cl at 3.48 Å
Cl ×8; neighbours 3 O at 1.48–1.50 Å, 1 Pb at 3.48 Å
O ×8; neighbours 1 Cl at 1.50 Å, 2 Pb at 2.71–2.86 Å
O ×8; neighbours 1 Cl at 1.48 Å, 1 Pb at 2.64 Å
O ×8; neighbours 1 Cl at 1.49 Å, 2 Pb at 2.70–2.84 Å
O ×4; neighbours 1 Pb at 2.91 Å
Volume 143.4 Å³ per formula unit, formation energy 0.10 eV per formula unit

### Pb3Cl2O2
Space group Pnma (No. 62), 28 atoms in the conventional cell
Cell: a = 11.795 Å, b = 5.776 Å, c = 9.414 Å
Pb ×4; neighbours 4 O at 2.32–2.43 Å, 3 Cl at 3.32 Å
Pb ×4; neighbours 2 O at 2.21 Å, 4 Cl at 2.86–3.49 Å
Pb ×4; neighbours 2 O at 2.25 Å, 4 Cl at 2.94–3.23 Å
Cl ×4; neighbours 4 Pb at 2.86–3.32 Å
Cl ×4; neighbours 7 Pb at 2.94–3.49 Å
O ×8; neighbours 4 Pb at 2.21–2.43 Å
Volume 160.3 Å³ per formula unit, formation energy -8.72 eV per formula unit